Crystal structures (computed, from a machine-learned potential, ±0.05 eV per atom)

TlH12C4N5Br4
Space group P2_1/c (No. 14), 104 atoms in the conventional cell
Cell: a = 9.892 Å, b = 6.881 Å, c = 22.125 Å, β = 112.84 °
Tl ×4 at 0.2824 0.0073 0.0725
H ×4 at 0.7226 0.4833 0.7522
H ×4 at 0.6374 0.0062 0.5833
H ×4 at 0.7619 0.1867 0.6844
H ×4 at 0.2030 0.8910 0.6698
H ×4 at 0.0280 0.4482 0.0899
H ×4 at 0.2104 0.5502 0.7435
H ×4 at 0.2252 0.3470 0.9194
H ×4 at 0.0651 0.9777 0.7996
H ×4 at 0.0622 0.7551 0.3941
H ×4 at 0.8046 0.5655 0.6281
H ×4 at 0.6137 0.7464 0.0883
H ×4 at 0.3872 0.5591 0.8080
C ×4 at 0.6943 0.6292 0.1023
C ×4 at 0.8442 0.7395 0.7081
C ×4 at 0.0939 0.3779 0.1863
C ×4 at 0.7305 0.4438 0.2037
Br ×4 at 0.5301 0.1282 0.8185
Br ×4 at 0.9526 0.1426 0.9237
Br ×4 at 0.6737 0.3542 0.5242
Br ×4 at 0.3036 0.3744 0.0692
N ×4 at 0.1452 0.4232 0.3227
N ×4 at 0.9982 0.8730 0.3771
N ×4 at 0.8095 0.0256 0.2953
N ×4 at 0.7659 0.6135 0.1734
N ×4 at 0.0820 0.2412 0.2259
Volume 346.9 Å³ per formula unit, formation energy -7.13 eV per formula unit

---

Zn3H24C12Br11O6
Space group P-1 (No. 2), 112 atoms in the conventional cell
Cell: a = 7.726 Å, b = 13.346 Å, c = 16.096 Å, α = 99.84 °, β = 103.08 °, γ = 104.07 °
Zn ×2 at 0.8887 0.3422 0.7738
Zn ×2 at 0.8193 0.0530 0.7628
Zn ×2 at 0.8814 0.8070 0.7241
H ×2 at 0.3604 0.5763 0.8861
H ×2 at 0.3509 0.4582 0.8117
H ×2 at 0.2397 0.5779 0.7265
H ×2 at 0.0739 0.5885 0.7864
H ×2 at 0.8387 0.5104 0.6451
H ×2 at 0.0008 0.4830 0.5876
H ×2 at 0.8501 0.2898 0.5583
H ×2 at 0.6752 0.3527 0.5249
H ×2 at 0.4574 0.2253 0.5413
H ×2 at 0.4268 0.2454 0.6481
H ×2 at 0.4240 0.0555 0.5807
H ×2 at 0.6641 0.1094 0.5905
H ×2 at 0.3371 0.1138 0.7206
H ×2 at 0.3889 0.9900 0.7106
H ×2 at 0.4185 0.0542 0.8647
H ×2 at 0.5442 0.1858 0.8646
H ×2 at 0.6729 0.0690 0.9842
H ×2 at 0.8818 0.0590 0.9603
H ×2 at 0.9311 0.2286 0.0606
H ×2 at 0.7600 0.2619 0.9856
H ×2 at 0.0115 0.4136 0.0028
H ×2 at 0.1834 0.3636 0.0596
H ×2 at 0.3051 0.3541 0.9227
H ×2 at 0.3396 0.4816 0.9915
C ×2 at 0.2680 0.5058 0.8361
C ×2 at 0.1527 0.5377 0.7627
C ×2 at 0.9125 0.4536 0.6276
C ×2 at 0.7782 0.3456 0.5808
C ×2 at 0.5193 0.2266 0.6097
C ×2 at 0.5495 0.1205 0.6165
C ×2 at 0.4451 0.0756 0.7390
C ×2 at 0.5176 0.1014 0.8374
C ×2 at 0.7768 0.1006 0.9518
C ×2 at 0.8636 0.2183 0.9907
C ×2 at 0.1033 0.3641 0.9943
C ×2 at 0.2359 0.4110 0.9463
Br ×2 at 0.6744 0.3820 0.8460
Br ×2 at 0.0341 0.2013 0.7360
Br ×2 at 0.6574 0.8858 0.6460
Br ×2 at 0.0357 0.9677 0.8452
Br ×2 at 0.7384 0.6554 0.7666
Br ×2 at 0.1239 0.7828 0.6587
Br ×2 at 0.4087 0.8099 0.8348
Br ×2 at 0.6335 0.8193 0.9613
Br ×2 at 0.0385 0.9384 0.5382
Br ×2 at 0.2073 0.3681 0.5004
Br ×2 at 0.4395 0.4969 0.6137
O ×2 at 0.1408 0.4443 0.8736
O ×2 at 0.0257 0.4401 0.7062
O ×2 at 0.6899 0.3106 0.6441
O ×2 at 0.6004 0.1169 0.7072
O ×2 at 0.6888 0.0744 0.8589
O ×2 at 0.9967 0.2586 0.9476
Volume 761.3 Å³ per formula unit, formation energy -25.76 eV per formula unit

---

TcH36C12P4Br2
Space group Fmm2 (No. 42), 220 atoms in the conventional cell
Cell: a = 13.185 Å, b = 13.342 Å, c = 11.970 Å
Tc ×4 at 0.0000 0.0000 0.9930
P ×8 at 0.0000 0.6774 0.4684
P ×8 at 0.3188 0.0000 0.5325
H ×16 at 0.3918 0.6865 0.8068
H ×16 at 0.8150 0.6100 0.6915
H ×16 at 0.3240 0.7216 0.9277
H ×16 at 0.7733 0.6736 0.5705
H ×16 at 0.9099 0.8078 0.3657
H ×16 at 0.1902 0.5887 0.1390
H ×16 at 0.9334 0.7490 0.6385
H ×16 at 0.2470 0.5659 0.8623
H ×8 at 0.0000 0.8413 0.5602
H ×8 at 0.1535 0.0000 0.4404
C ×16 at 0.8961 0.7289 0.3845
C ×16 at 0.2691 0.6034 0.1162
C ×8 at 0.0000 0.7631 0.5870
C ×8 at 0.2327 0.5000 0.9136
Br ×4 at 0.0000 0.5000 0.2788
Br ×4 at 0.0000 0.0000 0.2121
Volume 526.4 Å³ per formula unit, formation energy -13.32 eV per formula unit

---

K2HgC2N2S2Br2
Space group P6_3/m (No. 176), 66 atoms in the conventional cell
Cell: a = 12.767 Å, c = 11.099 Å
K ×6 at 0.5329 0.6787 0.7500
K ×4 at 0.6667 0.3333 0.9494
K ×2 at 0.0000 0.0000 0.0000
Hg ×6 at 0.6748 0.8150 0.2500
C ×12 at 0.6575 0.5936 0.0849
S ×12 at 0.6626 0.7220 0.4535
Br ×6 at 0.3713 0.5059 0.2500
Br ×6 at 0.1429 0.9606 0.7500
N ×12 at 0.3448 0.4974 0.8940
Volume 261.1 Å³ per formula unit, formation energy -6.12 eV per formula unit